## BaS3 polymorphs (calculated, ±7 meV/atom)

1) P2_12_12, 104.9 Å³ per formula unit, energy above the lowest 51 meV/atom
   Ba: 12 S at 3.18–3.90 Å
   Ba: 12 S at 3.25–4.01 Å
   S: 1 S at 2.09 Å, 4 Ba at 3.18–3.32 Å
   S: 2 S at 2.09 Å, 4 Ba at 3.38–4.01 Å
   S: 1 S at 2.09 Å, 4 Ba at 3.24–3.27 Å

2) P-42_1m, 96.6 Å³ per formula unit, energy above the lowest 0 meV/atom
   Ba: 12 S at 3.19–3.52 Å
   S: 1 S at 2.08 Å, 4 Ba at 3.19–3.31 Å
   S: 2 S at 2.08 Å, 4 Ba at 3.52 Å

* * *

## BaS4O8 polymorphs (±8 kJ/mol)

A) P1, 233.6 Å³ per formula unit, energy above the lowest 0.0 kJ/mol
   Ba: 8 to 9 O at 2.63–3.54 Å
   S: 2 to 4 O at 1.43–2.04 Å
   O: 1 to 2 S at 1.43–2.04 Å, 0 to 2 Ba at 2.63–3.54 Å
B) P2_1/c, 228.1 Å³ per formula unit, energy above the lowest 228.0 kJ/mol
   Ba: 10 O at 2.68–3.24 Å
   S: 0 to 3 O at 1.44–1.48 Å, 1 to 2 S at 2.09–2.18 Å
   O: 0 to 1 S at 1.44–1.48 Å, 1 to 2 Ba at 2.68–3.24 Å

* * *

## BaS5O8 polymorphs (±7 meV/atom)

1) P-1, 276.8 Å³ per formula unit, energy above the lowest 1 meV/atom; a = 5.264 Å, b = 10.094 Å, c = 10.945 Å, α = 74.5 °, β = 81.2 °, γ = 89.5 °
   Ba: 11 O at 2.65–3.52 Å
   S: 1 to 2 S at 2.04–2.11 Å, 0 to 3 O at 1.44–1.46 Å
   O: 0 to 1 S at 1.44–1.46 Å, 1 to 2 Ba at 2.65–3.52 Å
2) Pnma, 277.1 Å³ per formula unit, energy above the lowest 0 meV/atom; a = 5.207 Å, b = 10.103 Å, c = 21.070 Å
   Ba: 11 O at 2.67–3.47 Å
   S: 1 to 2 S at 2.04–2.10 Å, 0 to 3 O at 1.44–1.46 Å
   O: 0 to 1 S at 1.44–1.46 Å, 1 to 2 Ba at 2.67–3.47 Å

* * *

## BaSO4 polymorphs

A) F-43m, 94.6 Å³ per formula unit, energy above the lowest 162 meV/atom
   Ba: 12 O at 3.02 Å
   S: 4 O at 1.47 Å
   O: 1 S at 1.47 Å, 3 Ba at 3.02 Å
B) Pnma, 84.9 Å³ per formula unit, energy above the lowest 0 meV/atom
   Ba: 12 O at 2.76–3.30 Å
   S: 4 O at 1.46–1.48 Å
   O: 1 S at 1.48 Å, 3 Ba at 2.79–2.88 Å
   O: 1 S at 1.46 Å, 3 Ba at 2.76–3.30 Å
   O: 1 S at 1.47 Å, 3 Ba at 2.79–3.03 Å